## Crystal structures (computed, from a machine-learned potential, ±0.03 eV per atom)

### Li2CoFe3O8
Space group P1 (No. 1), 56 atoms in the conventional cell
Cell: a = 8.148 Å, b = 8.182 Å, c = 8.184 Å, α = 89.92 °, β = 89.92 °, γ = 89.92 °
Li ×1; neighbours 6 O at 2.02–2.11 Å
Li ×1; neighbours 4 O at 1.91–1.96 Å
Li ×1; neighbours 4 O at 1.91–1.95 Å
Li ×1; neighbours 6 O at 2.01–2.10 Å
Li ×1; neighbours 6 O at 2.03–2.09 Å
Li ×1; neighbours 4 O at 1.92–1.94 Å
Li ×1; neighbours 4 O at 1.90–1.96 Å
Li ×1; neighbours 6 O at 2.03–2.16 Å
Fe ×1; neighbours 6 O at 1.76–1.98 Å
Fe ×1; neighbours 6 O at 1.90–2.07 Å
Fe ×1; neighbours 6 O at 1.86–2.09 Å
Fe ×1; neighbours 6 O at 1.76–2.00 Å
Fe ×1; neighbours 6 O at 1.92–2.08 Å
Fe ×1; neighbours 6 O at 1.80–1.96 Å
Fe ×1; neighbours 6 O at 1.90–2.06 Å
Fe ×1; neighbours 6 O at 1.85–2.08 Å
Fe ×1; neighbours 6 O at 1.76–1.97 Å
Fe ×1; neighbours 6 O at 1.86–2.06 Å
Fe ×1; neighbours 6 O at 1.91–2.06 Å
Fe ×1; neighbours 6 O at 1.75–1.99 Å
Co ×1; neighbours 4 O at 1.83–1.90 Å
Co ×1; neighbours 4 O at 1.82–1.93 Å
Co ×1; neighbours 4 O at 1.82–1.91 Å
Co ×1; neighbours 4 O at 1.84–1.89 Å
O ×1; neighbours 2 Fe at 1.75–2.02 Å, 2 Li at 1.91–2.07 Å
O ×1; neighbours 2 Fe at 1.86–1.91 Å, 2 Li at 1.91–2.02 Å
O ×1; neighbours 3 Fe at 1.84–2.04 Å, 1 Li at 1.91 Å
O ×1; neighbours 2 Fe at 1.79–1.96 Å, 2 Li at 1.91–2.08 Å
O ×1; neighbours 1 Co at 1.84 Å, 2 Fe at 1.95–2.01 Å, 1 Li at 2.09 Å
O ×1; neighbours 1 Co at 1.90 Å, 3 Fe at 1.96–2.09 Å
O ×1; neighbours 1 Co at 1.87 Å, 2 Fe at 1.90–2.01 Å, 1 Li at 2.11 Å
O ×1; neighbours 1 Co at 1.89 Å, 2 Fe at 1.91–1.97 Å, 1 Li at 2.03 Å
O ×1; neighbours 1 Co at 1.87 Å, 2 Fe at 1.94–1.97 Å, 1 Li at 2.10 Å
O ×1; neighbours 1 Co at 1.86 Å, 2 Fe at 1.90–2.05 Å, 1 Li at 2.06 Å
O ×1; neighbours 1 Co at 1.93 Å, 3 Fe at 1.98–2.06 Å
O ×1; neighbours 1 Co at 1.87 Å, 2 Fe at 1.95–1.97 Å, 1 Li at 2.10 Å
O ×1; neighbours 2 Fe at 1.80–1.92 Å, 2 Li at 1.96–2.05 Å
O ×1; neighbours 3 Fe at 1.88–2.08 Å, 1 Li at 1.95 Å
O ×1; neighbours 2 Fe at 1.76–2.02 Å, 2 Li at 1.93–2.07 Å
O ×1; neighbours 2 Fe at 1.79–1.95 Å, 2 Li at 1.93–2.05 Å
O ×1; neighbours 2 Fe at 1.83–1.85 Å, 2 Li at 1.96–2.03 Å
O ×1; neighbours 2 Fe at 1.76–1.99 Å, 2 Li at 1.94–2.05 Å
O ×1; neighbours 3 Fe at 1.84–2.06 Å, 1 Li at 1.93 Å
O ×1; neighbours 2 Fe at 1.85–1.90 Å, 2 Li at 1.90–2.01 Å
O ×1; neighbours 1 Co at 1.87 Å, 2 Fe at 1.94–1.97 Å, 1 Li at 2.16 Å
O ×1; neighbours 1 Co at 1.91 Å, 3 Fe at 1.97–2.08 Å
O ×1; neighbours 1 Co at 1.82 Å, 2 Fe at 1.96–2.06 Å, 1 Li at 2.08 Å
O ×1; neighbours 1 Co at 1.82 Å, 2 Fe at 1.94–2.03 Å, 1 Li at 2.09 Å
O ×1; neighbours 1 Co at 1.89 Å, 2 Fe at 1.91–1.97 Å, 1 Li at 2.06 Å
O ×1; neighbours 1 Co at 1.88 Å, 2 Fe at 1.90–2.02 Å, 1 Li at 2.09 Å
O ×1; neighbours 1 Co at 1.88 Å, 3 Fe at 2.04–2.06 Å
O ×1; neighbours 1 Co at 1.83 Å, 2 Fe at 1.96–2.02 Å, 1 Li at 2.08 Å
O ×1; neighbours 2 Fe at 1.79–1.96 Å, 2 Li at 1.92–2.05 Å
O ×1; neighbours 3 Fe at 1.85–2.05 Å, 1 Li at 1.94 Å
O ×1; neighbours 2 Fe at 1.86–1.90 Å, 2 Li at 1.92–2.03 Å
O ×1; neighbours 2 Fe at 1.76–2.02 Å, 2 Li at 1.93–2.06 Å
Volume 136.4 Å³ per formula unit, formation energy -21.96 eV per formula unit

---

### Na5CrP2O8F2
Space group P-3 (No. 147), 54 atoms in the conventional cell
Cell: a = 10.509 Å, c = 6.628 Å
Na ×2; neighbours 3 O at 2.33 Å, 3 F at 2.38 Å
Na ×1; neighbours 6 O at 2.50 Å
Na ×2; neighbours 3 F at 2.30 Å, 6 O at 2.32–2.99 Å
Na ×6; neighbours 1 F at 2.32 Å, 5 O at 2.33–2.53 Å
Na ×3; neighbours 4 O at 2.27–2.36 Å, 2 F at 2.42 Å
Na ×1; neighbours 6 O at 2.45 Å
Cr ×3; neighbours 2 F at 1.93 Å, 4 O at 1.95–1.97 Å
P ×6; neighbours 4 O at 1.52–1.55 Å
O ×6; neighbours 1 P at 1.52 Å, 3 Na at 2.27–2.33 Å
O ×6; neighbours 1 P at 1.55 Å, 1 Cr at 1.97 Å, 3 Na at 2.36–2.99 Å
O ×6; neighbours 1 P at 1.53 Å, 4 Na at 2.45–2.53 Å
O ×6; neighbours 1 P at 1.55 Å, 1 Cr at 1.95 Å, 2 Na at 2.32–2.45 Å
F ×6; neighbours 1 Cr at 1.93 Å, 4 Na at 2.30–2.42 Å
Volume 211.3 Å³ per formula unit, formation energy -47.70 eV per formula unit

---

## Crystal structures (±5 kJ/mol per atom)

### Ba3SrNb2O9
Space group P6_3/m (No. 176), 30 atoms in the conventional cell
Cell: a = 6.037 Å, c = 15.436 Å
Ba ×2 at 0.0000 0.0000 0.7500; neighbours 12 O at 2.76–3.29 Å
Ba ×4 at 0.6667 0.3333 0.6224; neighbours 9 O at 2.68–3.40 Å
Sr ×2 at 0.0000 0.0000 0.5000; neighbours 6 O at 2.43 Å
Nb ×4 at 0.6667 0.3333 0.3457; neighbours 6 O at 1.88–2.14 Å
O ×6 at 0.0410 0.4761 0.7500; neighbours 2 Nb at 2.14 Å, 4 Ba at 2.76–3.29 Å
O ×12 at 0.6474 0.8840 0.5996; neighbours 1 Nb at 1.88 Å, 1 Sr at 2.43 Å, 3 Ba at 2.68–3.40 Å
Volume 243.6 Å³ per formula unit, formation energy -4661 kJ/mol
Same arrangement of atoms: Ba3SrTa2O9

### MgLa10Ti7O30
Space group P3 (No. 143), 48 atoms in the conventional cell
Cell: a = 5.547 Å, c = 21.917 Å
La ×1 at 0.3333 0.6667 0.2449; neighbours 12 O at 2.44–3.12 Å
La ×1 at 0.3333 0.6667 0.7497; neighbours 12 O at 2.46–3.09 Å
La ×1 at 0.6667 0.3333 0.1436; neighbours 12 O at 2.42–3.13 Å
La ×1 at 0.6667 0.3333 0.6411; neighbours 12 O at 2.47–3.09 Å
La ×1 at 0.0000 0.0000 0.8597; neighbours 12 O at 2.48–3.09 Å
La ×1 at 0.0000 0.0000 0.3536; neighbours 12 O at 2.44–3.11 Å
La ×1 at 0.0000 0.0000 0.0486; neighbours 12 O at 2.38–3.16 Å
La ×1 at 0.0000 0.0000 0.5331; neighbours 12 O at 2.46–3.16 Å
La ×1 at 0.6667 0.3333 0.9688; neighbours 12 O at 2.44–3.17 Å
La ×1 at 0.6667 0.3333 0.4542; neighbours 12 O at 2.41–3.14 Å
Mg ×1 at 0.0000 0.0000 0.1992; neighbours 6 O at 2.02–2.05 Å
Ti ×1 at 0.3333 0.6667 0.0936; neighbours 6 O at 1.91–2.00 Å
Ti ×1 at 0.3333 0.6667 0.5884; neighbours 6 O at 1.84–2.14 Å
Ti ×1 at 0.3333 0.6667 0.9113; neighbours 6 O at 1.83–2.15 Å
Ti ×1 at 0.3333 0.6667 0.4085; neighbours 6 O at 1.88–2.05 Å
Ti ×1 at 0.0000 0.0000 0.6967; neighbours 6 O at 1.91–2.00 Å
Ti ×1 at 0.6667 0.3333 0.8031; neighbours 6 O at 1.90–2.02 Å
Ti ×1 at 0.6667 0.3333 0.2987; neighbours 6 O at 1.89–2.01 Å
O ×3 at 0.6548 0.8913 0.1491; neighbours 1 Ti at 2.00 Å, 1 Mg at 2.02 Å, 4 La at 2.42–3.13 Å
O ×3 at 0.2234 0.8882 0.6518; neighbours 2 Ti at 1.91–2.14 Å, 4 La at 2.47–3.09 Å
O ×3 at 0.0026 0.4459 0.8464; neighbours 2 Ti at 1.90–2.15 Å, 4 La at 2.48–3.14 Å
O ×3 at 0.4407 0.4393 0.3526; neighbours 2 Ti at 2.01–2.05 Å, 4 La at 2.44–3.11 Å
O ×3 at 0.2276 0.3273 0.9454; neighbours 1 Ti at 1.83 Å, 4 La at 2.47–3.17 Å
O ×3 at 0.0969 0.3266 0.4477; neighbours 1 Ti at 1.88 Å, 4 La at 2.41–3.14 Å
O ×3 at 0.4337 0.0080 0.0522; neighbours 1 Ti at 1.91 Å, 4 La at 2.38–3.16 Å
O ×3 at 0.5673 0.0064 0.5536; neighbours 1 Ti at 1.84 Å, 4 La at 2.46–3.16 Å
O ×3 at 0.8918 0.2324 0.2533; neighbours 1 Ti at 1.89 Å, 1 Mg at 2.05 Å, 4 La at 2.44–3.12 Å
O ×3 at 0.3338 0.2237 0.7490; neighbours 2 Ti at 2.00–2.02 Å, 4 La at 2.46–3.09 Å
Volume 583.9 Å³ per formula unit, formation energy -16859 kJ/mol

### MoSiP3O11
Space group R-3c (No. 167), 192 atoms in the conventional cell
Cell: a = 8.388 Å, c = 39.852 Å
Si ×12 at 0.3333 0.6667 0.6270; neighbours 4 O at 1.58–1.62 Å
Mo ×12 at 0.3333 0.6667 0.5076; neighbours 6 O at 2.08–2.10 Å
P ×36 at 0.9620 0.3295 0.5474; neighbours 4 O at 1.48–1.59 Å
O ×36 at 0.0759 0.8527 0.3728; neighbours 1 P at 1.48 Å, 1 Mo at 2.08 Å
O ×36 at 0.7615 0.5658 0.5235; neighbours 1 P at 1.49 Å, 1 Mo at 2.10 Å
O ×36 at 0.0440 0.1994 0.5533; neighbours 1 P at 1.57 Å, 1 Si at 1.62 Å
O ×18 at 0.5484 0.8818 0.4167; neighbours 2 P at 1.59 Å
O ×6 at 0.3333 0.6667 0.6667; neighbours 2 Si at 1.58 Å
Volume 202.3 Å³ per formula unit, formation energy -3828 kJ/mol
Same arrangement of atoms: RuSiP3O11, FeSiP3O11

### KNbSe2
Space group P6_3/mmc (No. 194), 8 atoms in the conventional cell
Cell: a = 3.579 Å, c = 16.110 Å
K ×2 at 0.0000 0.0000 0.5000; neighbours 6 Se at 3.17 Å
Nb ×2 at 0.0000 0.0000 0.7500; neighbours 6 Se at 2.63 Å
Se ×4 at 0.6667 0.3333 0.6493; neighbours 3 Nb at 2.63 Å, 3 K at 3.17 Å
Volume 89.4 Å³ per formula unit, formation energy -454 kJ/mol
Same arrangement of atoms: KNbS2

### Al3As
Space group Pm-3m (No. 221), 4 atoms in the conventional cell
Cell: a = 4.097 Å
Al ×3 at 0.0000 0.5000 0.5000; neighbours 8 Al at 2.90 Å, 4 As at 2.90 Å
As ×1 at 0.0000 0.0000 0.0000; neighbours 12 Al at 2.90 Å
Volume 68.8 Å³ per formula unit, formation energy 44 kJ/mol
Same arrangement of atoms: Ni3Zn, PtGa3, LiY3, NiIn3

### Sr3In2N4
Space group C2/c (No. 15), 36 atoms in the conventional cell
Cell: a = 11.482 Å, b = 9.069 Å, c = 6.047 Å, β = 90.56 °
Sr ×8 at 0.6144 0.3645 0.0485; neighbours 6 N at 2.56–3.24 Å
Sr ×4 at 0.5000 0.1040 0.7500; neighbours 6 N at 2.56–2.81 Å
In ×8 at 0.2969 0.8807 0.6005; neighbours 4 N at 2.16–2.27 Å, 1 In at 2.87 Å
N ×8 at 0.6133 0.3289 0.5148; neighbours 2 In at 2.22–2.27 Å, 5 Sr at 2.66–3.24 Å
N ×8 at 0.3451 0.9134 0.9433; neighbours 2 In at 2.16 Å, 4 Sr at 2.56–2.77 Å
Volume 157.4 Å³ per formula unit, formation energy -417 kJ/mol